Mixtures of solids and their lowest-energy products at 0 K (computed)

Gd2Se3 + 3 Ca ⟶ 2 Gd + 3 CaSe
Formation energies (kJ/mol): Gd2Se3 -1044.29; Ca 0.00; Gd 0.00; CaSe -446.57.
ΔE = 2×(0.00) + 3×(-446.57) − 1×(-1044.29) − 3×(0.00) ≈ -295 ± 30 kJ/mol

RbBr + Ta: no products of lower energy found

Gd2Se3 + 3 Sr -> 2 Gd + 3 SrSe   -80 ± 7 kcal/mol
Na2O + Re2O7 -> 2 NaReO4   -110 ± 5 kcal/mol

Median bond lengths in relaxed crystals

bond,neighbours,"average length, median (Å)","average length, middle 80% (Å)",crystals,example
Gd–Se,6,2.88,2.86–2.91,21,CdGd2Se4
Gd–Se,8,3.02,2.99–3.04,10,SrGd2Se4

Mixtures of solids and their lowest-energy products at 0 K

Gd2Se3 + Rh2Se3: no products of lower energy found
Ac2O3 + CdO: no products of lower energy found
Pr2S3 + Rh: no products of lower energy found
EuF2 + In: no products of lower energy found
27 PbF2 + 18 Fe ⟶ 19 Pb + 15 FeF2 + Pb8Fe3F24   -182 ± 18 kcal/mol
ZnS + SrS: no products of lower energy found
CrTe3 + 3 Pb ⟶ Cr + 3 PbTe   -27 ± 6 kcal/mol
IrF4 + 4 Li ⟶ Ir + 4 LiF   -433 ± 4 kcal/mol
RuF4 + HfF4: no products of lower energy found
Cs2S + Pm2S3: no products of lower energy found